# Lowest-energy products of mixtures of solids, 0 K (computed, from a machine-learned potential)

GaF3 + 3 EuF2 -> Ga + 3 EuF3
Formation energies (kJ/mol): GaF3 -1135.1; EuF2 -1205.4; Ga 0.0; EuF3 -1608.7.
ΔE = 1×(0.0) + 3×(-1608.7) − 1×(-1135.1) − 3×(-1205.4) ≈ -75 ± 20 kJ/mol

GdN + Ca: no products of lower energy found

Y2O3 + 2 SnO2 -> Y2Sn2O7
Formation energies (kJ/mol): Y2O3 -1923.9; SnO2 -578.4; Y2Sn2O7 -3168.8.
ΔE = 1×(-3168.8) − 1×(-1923.9) − 2×(-578.4) ≈ -88 ± 18 kJ/mol

OsO2 + 2 Zn -> Os + 2 ZnO
Formation energies (kJ/mol): OsO2 -285.0; Zn 0.0; Os 0.0; ZnO -352.3.
ΔE = 1×(0.0) + 2×(-352.3) − 1×(-285.0) − 2×(0.0) ≈ -420 ± 10 kJ/mol